Bond lengths by coordination number (computed)

- P–S: neighbours 3, average length, median 2.12 Å, average length, middle 80% 2.11–2.13 Å, crystals 22, example Ag2MgCu4P2S8
- As–S: neighbours 3, average length, median 2.26 Å, average length, middle 80% 2.25–2.29 Å, crystals 103, example Ag2As3NS6
- Sb–S: neighbours 3, average length, median 2.47 Å, average length, middle 80% 2.43–2.53 Å, crystals 182, example CuSbS2
- Bi–S: neighbours 3, average length, median 2.56 Å, average length, middle 80% 2.55–2.79 Å, crystals 4, example Bi2S

| bond | neighbours | average length, median (Å) | average length, middle 80% (Å) | crystals | example |
| --- | --- | --- | --- | --- | --- |
| P–S | 3 | 2.12 | 2.11–2.13 | 22 | P4S3I2 |
| P–S | 4 | 2.04 | 2.03–2.06 | 282 | CsVP2S7 |

Lowest-energy products of mixtures of solids, 0 K

P2S3 + 3 Sr ⟶ 2 P + 3 SrS   -1337 ± 30 kJ/mol
MgS + Ho2S3: no products of lower energy found
NiSe + Dy2Se3: no products of lower energy found
Mn3N2 + 2 La ⟶ 3 Mn + 2 LaN   -374 ± 60 kJ/mol
WSe2 + SnSe2: no products of lower energy found
Al2Se3 + Ga: no products of lower energy found
PaCl5 + Pt: no products of lower energy found
Sc2Te3 + NiTe: no products of lower energy found
TlF3 + ErF3: no products of lower energy found
CaSe + Dy: no products of lower energy found

3 P2S5 + 10 Er -> 6 P + 5 Er2S3
Formation energies (kJ/mol): P2S5 -135.32; Er 0.00; P 0.00; Er2S3 -1155.66.
ΔE = 6×(0.00) + 5×(-1155.66) − 3×(-135.32) − 10×(0.00) ≈ -5372 ± 100 kJ/mol

10 HfTe2 + 20 CrTe3 -> 4 Cr5Te8 + HfTe3 + 9 HfTe5
Formation energies (kJ/mol): HfTe2 -286.63; CrTe3 -88.94; Cr5Te8 -439.87; HfTe3 -294.17; HfTe5 -303.69.
ΔE = 4×(-439.87) + 1×(-294.17) + 9×(-303.69) − 10×(-286.63) − 20×(-88.94) ≈ -142 ± 120 kJ/mol

XPS4, X = La, Ce, Pr, Nd, Sm, Gd, Tb, Dy, Ho and Er, space group I4_1/acd (No. 142) (±0.03 eV per atom)

compound: LaPS4, CePS4, PrPS4, NdPS4, SmPS4, GdPS4, TbPS4, DyPS4, HoPS4, ErPS4
a (Å): 10.966, 10.881, 10.843, 10.809, 10.750, 10.684, 10.656, 10.631, 10.603, 10.581
c (Å): 19.466, 19.328, 19.251, 19.192, 19.098, 19.033, 18.967, 18.931, 18.888, 18.857
volume per formula unit (Å³): 146.3, 143.0, 141.5, 140.1, 137.9, 135.8, 134.6, 133.7, 132.7, 131.9
X–S distance (Å): 2.93, 2.90, 2.89, 2.87, 2.85, 2.82, 2.81, 2.80, 2.78, 2.77
energy of formation (eV per formula unit): -7.92, -7.78, -7.63, -7.61, -7.50, -7.40, -7.41, -7.46, -7.42, -7.40

Lowest-energy products of mixtures of solids, 0 K

2 P2S5 + 10 Fe -> Fe2P + 3 FeP + 5 FeS2   −993 ± 80 kJ/mol
HoI3 + TiI4: no products of lower energy found
DyI3 + Lu: no products of lower energy found
MoO3 + 3 Ba -> Mo + 3 BaO   −905 ± 13 kJ/mol
ZnCl2 + SbCl3: no products of lower energy found
CoCl2 + Rh: no products of lower energy found
2 As2Te3 + 5 Pd -> 2 PdAs2 + 3 PdTe2   −532 ± 60 kJ/mol
CoI2 + RhI3: no products of lower energy found

Crystal structures (±3 kJ/mol per atom)

### SnPS3
Space group P-1 (No. 2), 10 atoms in the conventional cell
Cell: a = 6.435 Å, b = 6.541 Å, c = 7.342 Å, α = 115.92 °, β = 90.69 °, γ = 118.26 °
Sn ×2 at 0.8137 0.6251 0.4300; neighbours 6 S at 2.83–3.04 Å
P ×2 at 0.5572 0.1119 0.6727; neighbours 3 S at 2.02–2.04 Å, 1 P at 2.19 Å
S ×2 at 0.8434 0.0863 0.7565; neighbours 1 P at 2.04 Å, 2 Sn at 2.83–2.95 Å
S ×2 at 0.6631 0.4951 0.7573; neighbours 1 P at 2.04 Å, 2 Sn at 2.92–2.93 Å
S ×2 at 0.2654 0.9320 0.7684; neighbours 1 P at 2.02 Å, 2 Sn at 2.93–3.04 Å
Volume 117.6 Å³ per formula unit, formation energy -175 kJ/mol

### SnPS3
Space group Pc (No. 7), 20 atoms in the conventional cell
Cell: a = 6.503 Å, b = 7.413 Å, c = 11.358 Å, β = 123.89 °
Sn ×2 at 0.7523 0.6295 0.4579; neighbours 7 S at 2.71–3.40 Å
Sn ×2 at 0.1972 0.8865 0.9657; neighbours 7 S at 2.73–3.35 Å
P ×2 at 0.8734 0.1440 0.6850; neighbours 3 S at 2.01–2.04 Å, 1 P at 2.21 Å
P ×2 at 0.1273 0.3638 0.8174; neighbours 3 S at 2.02 Å, 1 P at 2.21 Å
S ×2 at 0.7163 0.9365 0.2894; neighbours 1 P at 2.04 Å, 3 Sn at 2.90–3.35 Å
S ×2 at 0.1011 0.0549 0.2020; neighbours 1 P at 2.02 Å, 3 Sn at 2.73–3.36 Å
S ×2 at 0.3571 0.7491 0.5103; neighbours 1 P at 2.02 Å, 2 Sn at 2.84–3.07 Å
S ×2 at 0.2996 0.5493 0.2249; neighbours 1 P at 2.02 Å, 2 Sn at 2.71–3.40 Å
S ×2 at 0.8931 0.4448 0.3059; neighbours 1 P at 2.03 Å, 2 Sn at 2.73–3.04 Å
S ×2 at 0.6376 0.7593 0.9882; neighbours 1 P at 2.01 Å, 2 Sn at 2.89–3.04 Å
Volume 113.6 Å³ per formula unit, formation energy -208 kJ/mol

### SnP2S6
Space group R3 (No. 146), 27 atoms in the conventional cell
Cell: a = 5.972 Å, c = 19.303 Å
Sn ×3 at 0.0000 0.0000 0.3336; neighbours 6 S at 2.57 Å
P ×3 at 0.3333 0.6667 0.3899; neighbours 3 S at 2.02 Å, 1 P at 2.20 Å
P ×3 at 0.0000 0.0000 0.6094; neighbours 3 S at 2.03 Å, 1 P at 2.20 Å
S ×9 at 0.3273 0.9901 0.4183; neighbours 1 P at 2.02 Å, 1 Sn at 2.57 Å
S ×9 at 0.6770 0.0082 0.5816; neighbours 1 P at 2.03 Å, 1 Sn at 2.57 Å
Volume 198.7 Å³ per formula unit, formation energy -317 kJ/mol

### TlSrPS4
Space group Pnma (No. 62), 28 atoms in the conventional cell
Cell: a = 12.458 Å, b = 6.552 Å, c = 8.621 Å
Sr ×4 at 0.1364 0.2500 0.1110; neighbours 8 S at 2.97–3.40 Å
Tl ×4 at 0.8931 0.7500 0.3750; neighbours 8 S at 3.20–3.38 Å
P ×4 at 0.6509 0.7500 0.6243; neighbours 4 S at 2.03 Å
S ×8 at 0.7497 0.4981 0.1335; neighbours 1 P at 2.04 Å, 2 Sr at 3.03–3.08 Å, 2 Tl at 3.20–3.28 Å
S ×4 at 0.4448 0.2500 0.1849; neighbours 1 P at 2.03 Å, 1 Sr at 2.97 Å, 3 Tl at 3.35–3.38 Å
S ×4 at 0.4325 0.2500 0.5788; neighbours 1 P at 2.04 Å, 3 Sr at 3.02–3.40 Å, 1 Tl at 3.35 Å
Volume 175.9 Å³ per formula unit, formation energy -726 kJ/mol

Lowest-energy products of mixtures of solids, 0 K

8 P2S3 + 8 CeS2 -> P4S3 + P4S5 + 8 CePS4   -137 ± 20 kcal/mol
2 Ce2O3 + Sb2O5 -> 4 CeO2 + Sb2O3   -117 ± 7 kcal/mol
CaS + HfS2: no products of lower energy found